MgSbNS2F6 polymorphs (calculated, machine-learned potential, ±1.7 kcal/mol)

a) C2, 246.5 Å³ per formula unit, energy above the lowest 13.9 kcal/mol; a = 10.660 Å, b = 7.335 Å, c = 6.613 Å, β = 107.5 °
   Mg: 4 F at 1.83–1.89 Å
   Sb: 4 F at 1.91–2.13 Å
   S: 1 N at 1.50 Å
   N: 2 S at 1.50 Å
   F: 0 to 1 Mg at 1.83–1.89 Å, 0 to 1 Sb at 1.91–2.13 Å

b) P1, 191.3 Å³ per formula unit, energy above the lowest 0.0 kcal/mol; a = 5.622 Å, b = 5.839 Å, c = 6.756 Å, α = 77.4 °, β = 80.4 °, γ = 62.4 °
   Mg: 5 F at 1.85–1.99 Å
   Sb: 5 F at 1.94–2.13 Å
   S: 1 N at 1.50 Å
   N: 2 S at 1.50 Å
   F: 0 to 1 Mg at 1.85–1.99 Å, 0 to 1 Sb at 1.94–2.13 Å

* * *

MgSbO3 polymorphs (±0.8 kcal/mol)

a) P2_1, 56.7 Å³ per formula unit, relative energy 4.0 kcal/mol; a = 5.375 Å, b = 7.566 Å, c = 5.582 Å, β = 91.7 °
   Mg: 6 O at 2.00–2.36 Å
   Sb: 3 to 6 O at 1.91–2.25 Å
   O: 1 to 2 Sb at 1.91–2.25 Å, 2 Mg at 2.00–2.36 Å
b) Pc, 61.7 Å³ per formula unit, relative energy 0.0 kcal/mol; a = 5.600 Å, b = 5.433 Å, c = 9.804 Å, β = 124.2 °
   Mg: 5 to 6 O at 2.02–2.29 Å
   Sb: 5 to 6 O at 1.91–2.42 Å
   O: 1 to 2 Sb at 1.91–2.42 Å, 1 to 2 Mg at 2.02–2.29 Å